## Relaxed crystal structure (calculated, from a machine-learned potential, ±1.2 kcal/mol per atom)

### Mg14CoCd
Space group Amm2 (No. 38), 32 atoms in the conventional cell
Cell: a = 9.979 Å, b = 6.308 Å, c = 10.773 Å
Mg ×2 at 0.0000 0.5000 0.6657; neighbours 12 Mg at 3.10–3.21 Å
Mg ×2 at 0.0000 0.0000 0.6646; neighbours 12 Mg at 3.08–3.25 Å
Mg ×4 at 0.5000 0.2512 0.9057; neighbours 2 Co at 2.96–3.29 Å, 8 Mg at 2.99–3.17 Å, 2 Cd at 3.03–3.22 Å
Mg ×4 at 0.0000 0.2521 0.9184; neighbours 12 Mg at 3.08–3.26 Å
Mg ×8 at 0.2698 0.2417 0.0882; neighbours 1 Co at 2.90 Å, 1 Cd at 2.94 Å, 10 Mg at 3.02–3.26 Å
Mg ×4 at 0.2578 0.5000 0.8309; neighbours 1 Co at 2.96 Å, 11 Mg at 2.99–3.22 Å
Mg ×4 at 0.2480 0.0000 0.8343; neighbours 11 Mg at 3.07–3.16 Å, 1 Cd at 3.10 Å
Cd ×2 at 0.5000 0.0000 0.6663; neighbours 10 Mg at 2.94–3.22 Å, 2 Co at 3.15 Å
Co ×2 at 0.5000 0.5000 0.6731; neighbours 10 Mg at 2.90–3.29 Å, 2 Cd at 3.15 Å
Volume 339.1 Å³ per formula unit, formation energy 17 kcal/mol